Relaxed crystal structures (calculated, from a machine-learned potential, ±0.05 eV/atom)

### MgFe2W2Cl2O8
Space group P-4m2 (No. 115), 15 atoms in the conventional cell
Cell: a = 6.758 Å, c = 5.570 Å
Mg ×1 at 0.0000 0.0000 0.0000; neighbours 4 O at 2.04 Å
Fe ×2 at 0.5000 0.0000 0.7602; neighbours 4 O at 1.97–2.09 Å, 1 Cl at 2.40 Å
W ×1 at 0.0000 0.0000 0.5000; neighbours 4 O at 1.78 Å
W ×1 at 0.5000 0.5000 0.5000; neighbours 4 O at 1.78 Å
Cl ×2 at 0.0000 0.5000 0.8085; neighbours 1 Fe at 2.40 Å
O ×4 at 0.1925 0.0000 0.7185; neighbours 1 W at 1.78 Å, 1 Mg at 2.04 Å, 1 Fe at 2.09 Å
O ×4 at 0.5000 0.7152 0.6830; neighbours 1 W at 1.78 Å, 1 Fe at 1.97 Å
Volume 254.4 Å³ per formula unit, formation energy -1.894 eV/atom

### Cd5Si2PO12
Space group P2_12_12_1 (No. 19), 80 atoms in the conventional cell
Cell: a = 6.678 Å, b = 10.170 Å, c = 14.942 Å
Cd ×4 at 0.1423 0.0528 0.3345; neighbours 6 O at 2.22–2.44 Å
Cd ×4 at 0.4112 0.9418 0.1559; neighbours 6 O at 2.24–2.59 Å
Cd ×4 at 0.9299 0.1825 0.8559; neighbours 5 O at 2.17–2.31 Å
Cd ×4 at 0.5728 0.8390 0.6417; neighbours 5 O at 2.24–2.37 Å
Cd ×4 at 0.7903 0.2120 0.5070; neighbours 6 O at 2.27–2.46 Å
Si ×4 at 0.0847 0.3586 0.3196; neighbours 4 O at 1.62–1.67 Å
Si ×4 at 0.3840 0.6355 0.1808; neighbours 4 O at 1.60–1.68 Å
P ×4 at 0.7606 0.5841 0.5028; neighbours 4 O at 1.53 Å
O ×4 at 0.2231 0.0647 0.4936; neighbours 1 P at 1.53 Å, 3 Cd at 2.31–2.59 Å
O ×4 at 0.1653 0.2848 0.7706; neighbours 1 Si at 1.60 Å, 2 Cd at 2.25–2.28 Å
O ×4 at 0.3411 0.7229 0.7322; neighbours 1 Si at 1.62 Å, 2 Cd at 2.28–2.37 Å
O ×4 at 0.8383 0.3675 0.9158; neighbours 1 P at 1.54 Å, 2 Cd at 2.17–2.27 Å
O ×4 at 0.6683 0.6433 0.5875; neighbours 1 P at 1.53 Å, 2 Cd at 2.24–2.32 Å
O ×4 at 0.9141 0.4700 0.3006; neighbours 1 Si at 1.63 Å, 3 Cd at 2.22–2.37 Å
O ×4 at 0.5350 0.5128 0.1994; neighbours 1 Si at 1.63 Å, 3 Cd at 2.25–2.31 Å
O ×4 at 0.8125 0.0552 0.3626; neighbours 1 Si at 1.68 Å, 1 Cd at 2.24 Å
O ×4 at 0.7392 0.9354 0.1246; neighbours 1 Si at 1.64 Å, 2 Cd at 2.24–2.32 Å
O ×4 at 0.9856 0.6176 0.5011; neighbours 1 P at 1.54 Å, 2 Cd at 2.26–2.31 Å
O ×4 at 0.0071 0.2443 0.3917; neighbours 1 Si at 1.67 Å, 3 Cd at 2.27–2.46 Å
O ×4 at 0.4528 0.7337 0.1014; neighbours 1 Si at 1.62 Å, 3 Cd at 2.28–2.30 Å
Volume 253.7 Å³ per formula unit, formation energy -2.064 eV/atom

### Na3YTi3P6O24
Space group P1 (No. 1), 111 atoms in the conventional cell
Cell: a = 8.581 Å, b = 8.661 Å, c = 21.905 Å, α = 90.03 °, β = 90.03 °, γ = 119.66 °
Na: neighbours 6 to 8 O at 2.25–3.02 Å
Y: neighbours 6 O at 2.09–2.31 Å
Ti: neighbours 6 O at 1.86–2.08 Å
P: neighbours 4 O at 1.49–1.57 Å
O: neighbours 1 P at 1.49–1.57 Å, 0 to 1 Y at 2.09–2.31 Å, 0 to 2 Na at 2.25–3.02 Å, 0 to 1 Ti at 1.86–2.08 Å
Volume 471.6 Å³ per formula unit, formation energy -2.866 eV/atom

### Ba3Fe3Bi2Ti3O18
Space group P1 (No. 1), 29 atoms in the conventional cell
Cell: a = 5.550 Å, b = 5.591 Å, c = 13.687 Å, α = 89.25 °, β = 89.62 °, γ = 60.28 °
Ba ×1 at 0.9938 0.0048 0.9973; neighbours 12 O at 2.71–3.05 Å
Ba ×1 at 0.6645 0.6632 0.1690; neighbours 12 O at 2.68–2.91 Å
Ba ×1 at 0.9995 0.0060 0.4996; neighbours 12 O at 2.70–2.90 Å
Ti ×1 at 0.6467 0.6684 0.9044; neighbours 6 O at 1.82–2.16 Å
Ti ×1 at 0.3221 0.3396 0.0636; neighbours 6 O at 1.78–2.37 Å
Ti ×1 at 0.9801 0.9878 0.7580; neighbours 6 O at 1.75–2.39 Å
Fe ×1 at 0.9980 0.0054 0.2481; neighbours 6 O at 1.76–2.09 Å
Fe ×1 at 0.6567 0.6911 0.4270; neighbours 6 O at 1.84–2.39 Å
Fe ×1 at 0.3259 0.3304 0.5811; neighbours 6 O at 1.72–2.19 Å
Bi ×1 at 0.2715 0.4206 0.3263; neighbours 6 O at 2.20–2.85 Å
Bi ×1 at 0.6213 0.6041 0.6713; neighbours 6 O at 2.16–2.68 Å
O ×1 at 0.3318 0.8553 0.8318; neighbours 2 Ti at 1.82–1.99 Å, 1 Bi at 2.68 Å, 1 Ba at 2.79 Å
O ×1 at 0.0425 0.4948 0.4854; neighbours 2 Fe at 1.90–2.02 Å, 1 Bi at 2.45 Å, 2 Ba at 2.76–2.86 Å
O ×1 at 0.6644 0.1988 0.6693; neighbours 1 Ti at 1.97 Å, 1 Fe at 2.04 Å, 1 Bi at 2.16 Å, 1 Ba at 2.84 Å
O ×1 at 0.3411 0.7766 0.3362; neighbours 2 Fe at 2.01–2.07 Å, 1 Bi at 2.21 Å, 2 Ba at 2.78–2.80 Å
O ×1 at 0.9935 0.5003 0.0041; neighbours 2 Ti at 1.78–2.16 Å, 3 Ba at 2.76–2.82 Å
O ×1 at 0.7018 0.1398 0.1737; neighbours 1 Fe at 1.76 Å, 1 Ti at 2.37 Å, 3 Ba at 2.77–2.83 Å
O ×1 at 0.1398 0.2254 0.6537; neighbours 1 Fe at 1.72 Å, 1 Ti at 2.39 Å, 1 Bi at 2.60 Å, 1 Ba at 2.76 Å
O ×1 at 0.8641 0.7965 0.3287; neighbours 2 Fe at 1.99–2.03 Å, 1 Bi at 2.20 Å, 2 Ba at 2.73–2.89 Å
O ×1 at 0.5257 0.4990 0.5150; neighbours 2 Fe at 1.96–1.98 Å, 1 Bi at 2.36 Å, 2 Ba at 2.72–2.90 Å
O ×1 at 0.1757 0.1336 0.1742; neighbours 1 Fe at 1.78 Å, 1 Ti at 2.27 Å, 3 Ba at 2.68–2.91 Å, 1 Bi at 2.85 Å
O ×1 at 0.8367 0.8413 0.8360; neighbours 2 Ti at 1.75–1.97 Å, 1 Ba at 2.71 Å
O ×1 at 0.4974 0.5077 0.0024; neighbours 2 Ti at 1.85–2.00 Å, 3 Ba at 2.77–2.80 Å
O ×1 at 0.8177 0.3592 0.8280; neighbours 2 Ti at 1.84–2.06 Å, 1 Bi at 2.48 Å, 1 Ba at 2.87 Å
O ×1 at 0.5140 0.9982 0.5039; neighbours 2 Fe at 1.84–1.94 Å, 2 Ba at 2.72–2.83 Å
O ×1 at 0.1853 0.7049 0.6665; neighbours 1 Ti at 1.90 Å, 1 Fe at 2.19 Å, 1 Bi at 2.20 Å, 1 Ba at 2.71 Å
O ×1 at 0.8703 0.2878 0.3280; neighbours 2 Fe at 1.77–2.39 Å, 1 Bi at 2.67 Å, 2 Ba at 2.70–2.83 Å
O ×1 at 0.5001 0.9997 0.0072; neighbours 2 Ti at 1.83–2.15 Å, 3 Ba at 2.74–2.80 Å
O ×1 at 0.1847 0.6266 0.1770; neighbours 1 Fe at 2.09 Å, 1 Ti at 2.10 Å, 1 Bi at 2.27 Å, 3 Ba at 2.77–3.05 Å
Volume 368.8 Å³ per formula unit, formation energy -2.321 eV/atom

### Sr2DyVO6
Space group Fm-3m (No. 225), 40 atoms in the conventional cell
Cell: a = 8.100 Å
Sr ×8 at 0.7500 0.7500 0.7500; neighbours 12 O at 2.87 Å
Dy ×4 at 0.5000 0.0000 0.0000; neighbours 6 O at 2.18 Å
V ×4 at 0.0000 0.0000 0.0000; neighbours 6 O at 1.87 Å
O ×24 at 0.7694 0.5000 0.5000; neighbours 1 V at 1.87 Å, 1 Dy at 2.18 Å, 4 Sr at 2.87 Å
Volume 132.8 Å³ per formula unit, formation energy -3.141 eV/atom

### LuNiAl
Space group P-62m (No. 189), 9 atoms in the conventional cell
Cell: a = 6.944 Å, c = 3.694 Å
Lu ×3 at 0.0000 0.4153 0.0000; neighbours 5 Ni at 2.79–2.88 Å, 6 Al at 3.02–3.12 Å, 6 Lu at 3.62–3.69 Å
Al ×3 at 0.0000 0.7585 0.5000; neighbours 4 Ni at 2.49–2.69 Å, 2 Al at 2.90 Å, 6 Lu at 3.02–3.12 Å
Ni ×2 at 0.3333 0.6667 0.5000; neighbours 3 Al at 2.69 Å, 6 Lu at 2.79 Å
Ni ×1 at 0.0000 0.0000 0.0000; neighbours 6 Al at 2.49 Å, 3 Lu at 2.88 Å
Volume 51.4 Å³ per formula unit, formation energy -0.625 eV/atom